# Crystal structures of Mg6MoSi (calculated, ±1.2 kcal/mol)

A) Amm2, 150.2 Å³ per formula unit, relative energy 5.4 kcal/mol
   Mg: 8 Mg at 2.82–3.06 Å, 2 Si at 2.99–3.05 Å, 2 Mo at 3.00–3.04 Å
   Mg: 8 Mg at 2.74–3.12 Å, 2 Mo at 3.02 Å, 2 Si at 3.04 Å
   Mg: 10 Mg at 2.83–3.09 Å, 2 Si at 2.96 Å
   Mg: 10 Mg at 2.83–3.12 Å, 2 Mo at 2.94 Å
   Si: 2 Mo at 2.83 Å, 10 Mg at 2.96–3.05 Å
   Mo: 2 Si at 2.83 Å, 10 Mg at 2.94–3.04 Å
B) Amm2, 151.3 Å³ per formula unit, relative energy 0.0 kcal/mol
   Mg: 1 Si at 2.77 Å, 8 Mg at 2.90–3.14 Å, 2 Mo at 2.98 Å
   Mg: 10 Mg at 2.93–3.04 Å, 2 Si at 3.02 Å
   Mg: 2 Mo at 2.90–3.15 Å, 8 Mg at 2.95–3.06 Å, 2 Si at 3.04 Å
   Mg: 10 Mg at 2.93–3.05 Å, 2 Mo at 3.02 Å
   Si: 2 Mo at 2.74 Å, 8 Mg at 2.77–3.04 Å
   Mo: 2 Si at 2.74 Å, 10 Mg at 2.90–3.15 Å